Crystal structure (calculated, machine-learned potential, ±3 kJ/mol per atom)

Sr2Mn3Sb2O2
Space group I4/mmm (No. 139), 18 atoms in the conventional cell
Cell: a = 4.249 Å, c = 20.030 Å
Sr ×4 at 0.5000 0.5000 0.9214; neighbours 4 O at 2.64 Å, 4 Sb at 3.46 Å, 4 Mn at 4.04 Å
Mn ×2 at 0.0000 0.0000 0.0000; neighbours 4 O at 2.12 Å, 2 Sb at 3.28 Å
Mn ×4 at 0.0000 0.5000 0.7500; neighbours 4 Sb at 2.74 Å, 4 Mn at 3.00 Å, 4 Sr at 4.04 Å
Sb ×4 at 0.0000 0.0000 0.8362; neighbours 5 Mn at 2.74–3.28 Å, 4 Sr at 3.46 Å
O ×4 at 0.5000 0.0000 0.5000; neighbours 2 Mn at 2.12 Å, 4 Sr at 2.64 Å
Volume 180.8 Å³ per formula unit, formation energy -1318 kJ/mol